Relaxed crystal structures (calculated, ±5 kJ/mol per atom)

HgTlIn2
Space group Immm (No. 71), 8 atoms in the conventional cell
Cell: a = 4.389 Å, b = 5.114 Å, c = 8.982 Å
Tl ×2 at 0.0000 0.5000 0.0000; neighbours 8 In at 3.20–3.35 Å, 4 Hg at 3.37 Å
In ×4 at 0.5000 0.5000 0.7408; neighbours 2 Hg at 3.08 Å, 4 Tl at 3.20–3.35 Å, 4 In at 3.37 Å
Hg ×2 at 0.0000 0.5000 0.5000; neighbours 4 In at 3.08 Å, 4 Tl at 3.37 Å
Volume 100.8 Å³ per formula unit, formation energy 2 kJ/mol

---

Tm2HgIn
Space group Fm-3m (No. 225), 16 atoms in the conventional cell
Cell: a = 7.310 Å
Tm ×8 at 0.7500 0.2500 0.7500; neighbours 4 In at 3.17 Å, 4 Hg at 3.17 Å, 6 Tm at 3.65 Å
In ×4 at 0.5000 0.0000 0.0000; neighbours 8 Tm at 3.17 Å
Hg ×4 at 0.5000 0.5000 0.0000; neighbours 8 Tm at 3.17 Å
Volume 97.7 Å³ per formula unit, formation energy -229 kJ/mol
Same arrangement of atoms: Gd2ZnHg, LiEu2Tl, Sr2AuP, LiGd2Os